Crystal structures (calculated, ±5 kJ/mol per atom)

BaC2
Space group I4/mmm (No. 139), 6 atoms in the conventional cell
Cell: a = 4.329 Å, c = 7.202 Å
Ba ×2 at 0.5000 0.5000 0.5000
C ×4 at 0.5000 0.5000 0.0875
Volume 67.5 Å³ per formula unit, formation energy -43 kJ/mol
Same arrangement of atoms: EuC2, GdC2, SrC2, PuC2

---

BaC
Space group Fm-3m (No. 225), 8 atoms in the conventional cell
Cell: a = 5.964 Å
Ba ×4 at 0.0000 0.0000 0.5000
C ×4 at 0.0000 0.5000 0.5000
Volume 53.0 Å³ per formula unit, formation energy 239 kJ/mol
Same arrangement of atoms: FeH, TmSb, HoSb, SmBi